Relaxed crystal structures (calculated, machine-learned potential, ±0.07 eV/atom)

### NaCa3MgFeSi4O14
Space group Pc (No. 7), 48 atoms in the conventional cell
Cell: a = 5.829 Å, b = 8.637 Å, c = 12.092 Å, β = 91.77 °
Na ×2 at 0.9958 0.5230 0.6231; neighbours 5 O at 2.22–2.58 Å
Ca ×2 at 0.0306 0.1995 0.3279; neighbours 6 O at 2.24–2.79 Å
Ca ×2 at 0.7425 0.1532 0.5896; neighbours 7 O at 2.29–3.13 Å
Ca ×2 at 0.9347 0.2116 0.8850; neighbours 6 O at 2.17–2.85 Å
Mg ×2 at 0.4886 0.1522 0.0685; neighbours 5 O at 2.01–2.24 Å
Fe ×2 at 0.4903 0.5531 0.4990; neighbours 5 O at 1.81–2.07 Å
Si ×2 at 0.2630 0.2360 0.5783; neighbours 4 O at 1.60–1.70 Å
Si ×2 at 0.3943 0.7397 0.3081; neighbours 5 O at 1.60–1.85 Å
Si ×2 at 0.5295 0.6163 0.7631; neighbours 4 O at 1.58–1.68 Å
Si ×2 at 0.5589 0.9449 0.8118; neighbours 4 O at 1.62–1.67 Å
O ×2 at 0.8008 0.3903 0.2651; neighbours 1 Si at 1.58 Å, 1 Na at 2.22 Å, 1 Ca at 2.24 Å
O ×2 at 0.3294 0.0510 0.8120; neighbours 2 Si at 1.62–1.85 Å, 2 Ca at 2.79–2.85 Å
O ×2 at 0.3814 0.6418 0.6461; neighbours 1 Si at 1.65 Å, 1 Fe at 2.06 Å, 1 Mg at 2.12 Å, 1 Na at 2.48 Å
O ×2 at 0.4197 0.4717 0.8315; neighbours 2 Si at 1.64–1.85 Å, 1 Fe at 2.07 Å
O ×2 at 0.3475 0.0605 0.5659; neighbours 1 Si at 1.60 Å, 1 Mg at 2.01 Å, 1 Ca at 2.45 Å
O ×2 at 0.1877 0.2802 0.7089; neighbours 2 Si at 1.68 Å, 1 Na at 2.58 Å, 2 Ca at 2.69–3.13 Å
O ×2 at 0.6488 0.7636 0.2644; neighbours 1 Si at 1.60 Å, 2 Ca at 2.19–2.31 Å
O ×2 at 0.7505 0.0245 0.4110; neighbours 1 Si at 1.64 Å, 3 Ca at 2.33–2.46 Å
O ×2 at 0.4391 0.2278 0.3318; neighbours 2 Si at 1.67 Å, 1 Ca at 2.39 Å
O ×2 at 0.7444 0.6731 0.5131; neighbours 1 Fe at 1.81 Å, 1 Ca at 2.17 Å, 1 Mg at 2.24 Å, 1 Na at 2.34 Å
O ×2 at 0.3086 0.7362 0.4400; neighbours 1 Si at 1.69 Å, 1 Fe at 2.02 Å, 1 Mg at 2.08 Å, 1 Ca at 2.30 Å
O ×2 at 0.0360 0.7177 0.0078; neighbours 1 Si at 1.60 Å, 2 Ca at 2.29 Å, 1 Na at 2.52 Å
O ×2 at 0.4807 0.6519 0.0512; neighbours 1 Si at 1.64 Å, 1 Fe at 1.88 Å, 1 Ca at 2.31 Å
O ×2 at 0.6962 0.9266 0.6968; neighbours 1 Si at 1.63 Å, 1 Mg at 2.05 Å, 2 Ca at 2.37–2.70 Å
Volume 304.2 Å³ per formula unit, formation energy -2.927 eV/atom

### MgTm2S4
Space group Pca2_1 (No. 29), 56 atoms in the conventional cell
Cell: a = 12.473 Å, b = 7.420 Å, c = 12.591 Å
Tm ×4 at 0.6093 0.8799 0.6853; neighbours 6 S at 2.63–2.70 Å
Tm ×4 at 0.6291 0.3797 0.3257; neighbours 6 S at 2.62–2.72 Å
Tm ×4 at 0.6320 0.6249 0.9916; neighbours 7 S at 2.67–2.96 Å
Tm ×4 at 0.6330 0.1250 0.9897; neighbours 7 S at 2.67–2.94 Å
Mg ×4 at 0.6073 0.3742 0.6895; neighbours 6 S at 2.53–2.68 Å
Mg ×4 at 0.6272 0.8734 0.3222; neighbours 6 S at 2.54–2.64 Å
S ×4 at 0.5123 0.8767 0.8770; neighbours 1 Mg at 2.63 Å, 4 Tm at 2.67–2.79 Å
S ×4 at 0.5344 0.3756 0.1312; neighbours 1 Mg at 2.67 Å, 4 Tm at 2.70–2.85 Å
S ×4 at 0.5180 0.3724 0.8711; neighbours 2 Mg at 2.54–2.64 Å, 3 Tm at 2.66–2.80 Å
S ×4 at 0.5406 0.8723 0.1363; neighbours 2 Mg at 2.58–2.68 Å, 3 Tm at 2.69–2.87 Å
S ×4 at 0.7142 0.8745 0.5043; neighbours 1 Mg at 2.54 Å, 3 Tm at 2.63–2.67 Å
S ×4 at 0.7142 0.3754 0.5185; neighbours 1 Mg at 2.53 Å, 3 Tm at 2.65–2.69 Å
S ×4 at 0.7312 0.1254 0.7773; neighbours 2 Mg at 2.63–2.65 Å, 3 Tm at 2.64–2.94 Å
S ×4 at 0.7295 0.6275 0.7772; neighbours 2 Mg at 2.62–2.66 Å, 3 Tm at 2.62–2.96 Å
Volume 145.7 Å³ per formula unit, formation energy -2.182 eV/atom

### ThOs4B4
Space group P4_2/n (No. 86), 18 atoms in the conventional cell, origin choice 2
Cell: a = 7.567 Å, c = 3.990 Å
Th ×2 at 0.2500 0.2500 0.2500; neighbours 12 B at 2.90–3.45 Å, 12 Os at 3.20–3.71 Å, 2 Th at 3.99 Å
B ×8 at 0.9131 0.0296 0.3599; neighbours 1 B at 1.78 Å, 5 Os at 2.12–2.80 Å, 3 Th at 2.90–3.45 Å
Os ×8 at 0.3955 0.6433 0.1393; neighbours 5 B at 2.12–2.80 Å, 6 Os at 2.73–2.91 Å, 3 Th at 3.20–3.71 Å
Volume 114.2 Å³ per formula unit, formation energy -0.376 eV/atom

### CsB3H3
Space group Fm-3m (No. 225), 56 atoms in the conventional cell
Cell: a = 9.410 Å
Cs ×8 at 0.7500 0.7500 0.7500; neighbours 12 H at 3.33 Å, 12 B at 3.51 Å
B ×24 at 0.0000 0.3704 0.0000; neighbours 1 H at 1.20 Å, 4 B at 1.72 Å, 4 Cs at 3.51 Å
H ×24 at 0.5000 0.0000 0.7426; neighbours 1 B at 1.20 Å, 4 Cs at 3.33 Å
Volume 104.1 Å³ per formula unit, formation energy -0.342 eV/atom

### Sr3NbN3
Space group P6_3/m (No. 176), 14 atoms in the conventional cell
Cell: a = 7.871 Å, c = 5.431 Å
Sr ×6 at 0.8915 0.6411 0.2500; neighbours 5 N at 2.59–3.29 Å
Nb ×2 at 0.6667 0.3333 0.7500; neighbours 3 N at 1.94 Å
N ×6 at 0.8741 0.6066 0.7500; neighbours 1 Nb at 1.94 Å, 5 Sr at 2.59–3.29 Å
Volume 145.7 Å³ per formula unit, formation energy -0.917 eV/atom

### Rh6B2Sn5
Space group P-62m (No. 189), 13 atoms in the conventional cell
Cell: a = 6.543 Å, c = 5.555 Å
Sn ×3 at 0.4024 0.4024 0.5000; neighbours 1 B at 2.63 Å, 6 Rh at 2.65–2.70 Å, 8 Sn at 3.42–3.45 Å
Sn ×2 at 0.6667 0.3333 0.0000; neighbours 6 Rh at 2.83 Å, 6 Sn at 3.42 Å
B ×1 at 0.0000 0.0000 0.0000; neighbours 6 Rh at 2.16 Å
B ×1 at 0.0000 0.0000 0.5000; neighbours 6 Rh at 2.18 Å, 3 Sn at 2.63 Å
Rh ×6 at 0.2543 0.0000 0.2468; neighbours 2 B at 2.16–2.18 Å, 5 Sn at 2.65–2.83 Å, 4 Rh at 2.74–2.88 Å
Volume 206.0 Å³ per formula unit, formation energy -0.477 eV/atom

### PrSe2
Space group P4/nmm (No. 129), 6 atoms in the conventional cell, origin choice 2
Cell: a = 4.125 Å, c = 8.438 Å
Pr ×2 at 0.7500 0.7500 0.7248; neighbours 9 Se at 3.02–3.11 Å
Se ×2 at 0.7500 0.7500 0.3662; neighbours 5 Pr at 3.02 Å
Se ×2 at 0.7500 0.2500 0.0000; neighbours 4 Pr at 3.11 Å
Volume 71.8 Å³ per formula unit, formation energy -1.896 eV/atom

### Tm2TiO5
Space group Pnma (No. 62), 32 atoms in the conventional cell
Cell: a = 10.198 Å, b = 3.640 Å, c = 11.145 Å
Tm ×4 at 0.6183 0.7500 0.7764; neighbours 7 O at 2.24–2.33 Å
Tm ×4 at 0.6360 0.7500 0.4436; neighbours 7 O at 2.27–2.32 Å
Ti ×4 at 0.6713 0.7500 0.1180; neighbours 5 O at 1.77–1.93 Å
O ×4 at 0.5054 0.2500 0.3944; neighbours 4 Tm at 2.28–2.32 Å
O ×4 at 0.5021 0.7500 0.1527; neighbours 1 Ti at 1.77 Å, 2 Tm at 2.33 Å
O ×4 at 0.7251 0.7500 0.9550; neighbours 1 Ti at 1.90 Å, 3 Tm at 2.27–2.31 Å
O ×4 at 0.7354 0.2500 0.1154; neighbours 2 Ti at 1.93 Å, 2 Tm at 2.32 Å
O ×4 at 0.7467 0.2500 0.7708; neighbours 1 Ti at 1.90 Å, 3 Tm at 2.24–2.27 Å
Volume 103.4 Å³ per formula unit, formation energy -3.754 eV/atom


Relaxed crystal structure (±0.05 eV per atom)

### C2H6Si
Space group P2_1/c (No. 14), 432 atoms in the conventional cell
Cell: a = 9.550 Å, b = 31.830 Å, c = 14.415 Å, β = 98.26 °
Volume 90.3 Å³ per formula unit, formation energy -1.72 eV per formula unit